## Crystal structures (calculated, ±3 kJ/mol per atom)

### Na6CaGe7P12O48
Space group P1 (No. 1), 222 atoms in the conventional cell
Cell: a = 8.285 Å, b = 14.345 Å, c = 21.415 Å, α = 89.87 °, β = 89.92 °, γ = 89.90 °
Na: neighbours 6 to 9 O at 2.16–3.05 Å
Ca: neighbours 6 to 7 O at 2.15–2.90 Å
Ge: neighbours 6 O at 1.79–1.96 Å
P: neighbours 4 O at 1.48–1.56 Å
O: neighbours 1 P at 1.48–1.56 Å, 0 to 1 Ge at 1.79–1.96 Å, 0 to 3 Na at 2.16–3.05 Å, 0 to 1 Ca at 2.15–2.90 Å
Volume 848.4 Å³ per formula unit, formation energy -17129 kJ/mol

---

### MoTe2O7
Space group P2_1/c (No. 14), 40 atoms in the conventional cell
Cell: a = 4.244 Å, b = 8.568 Å, c = 15.870 Å, β = 95.49 °
Te ×4 at 0.8467 0.0421 0.2274; neighbours 4 O at 1.89–2.09 Å
Te ×4 at 0.6912 0.3040 0.3911; neighbours 4 O at 1.86–2.22 Å
Mo ×4 at 0.1227 0.3640 0.0678; neighbours 6 O at 1.71–2.54 Å
O ×4 at 0.5703 0.1577 0.3078; neighbours 2 Te at 1.86–2.07 Å
O ×4 at 0.5721 0.4802 0.3105; neighbours 2 Te at 1.90–2.01 Å
O ×4 at 0.0920 0.3580 0.3563; neighbours 2 Te at 1.90–2.09 Å
O ×4 at 0.0359 0.3319 0.5630; neighbours 1 Mo at 1.72 Å
O ×4 at 0.5256 0.1266 0.5680; neighbours 2 Mo at 1.71–2.54 Å
O ×4 at 0.9718 0.3929 0.9494; neighbours 2 Mo at 1.94–2.13 Å, 1 Te at 2.22 Å
O ×4 at 0.0566 0.1048 0.6854; neighbours 1 Te at 1.89 Å, 1 Mo at 1.93 Å
Volume 143.6 Å³ per formula unit, formation energy -1414 kJ/mol

---

### Na2MgZr3P4S2O24
Space group P1 (No. 1), 108 atoms in the conventional cell
Cell: a = 8.755 Å, b = 8.756 Å, c = 22.439 Å, α = 89.91 °, β = 89.94 °, γ = 60.08 °
Na: neighbours 6 O at 2.32–2.78 Å
Mg: neighbours 6 O at 1.96–2.23 Å
Zr: neighbours 6 O at 1.97–2.22 Å
P: neighbours 4 O at 1.48–1.56 Å
S: neighbours 4 O at 1.43–1.51 Å
O: neighbours 0 to 1 S at 1.43–1.51 Å, 0 to 1 Zr at 1.97–2.22 Å, 0 to 1 P at 1.48–1.56 Å, 0 to 1 Mg at 1.96–2.23 Å, 0 to 1 Na at 2.32–2.78 Å
Volume 497.0 Å³ per formula unit, formation energy -9522 kJ/mol

* * *

## Crystal structures (±5 kJ/mol per atom)

Ag4NiH6P6O18
Space group P-1 (No. 2), 35 atoms in the conventional cell
Cell: a = 6.269 Å, b = 8.055 Å, c = 9.201 Å, α = 78.76 °, β = 71.60 °, γ = 87.74 °
Ni ×1 at 0.0000 0.0000 0.0000; neighbours 6 H at 1.54–1.56 Å
Ag ×2 at 0.6070 0.2885 0.5869; neighbours 5 O at 2.10–2.57 Å
Ag ×2 at 0.8625 0.6681 0.0902; neighbours 2 H at 1.83–2.13 Å, 4 O at 2.40–2.72 Å
P ×2 at 0.3072 0.4568 0.2025; neighbours 4 O at 1.48–1.61 Å
P ×2 at 0.1426 0.2701 0.5190; neighbours 4 O at 1.48–1.59 Å
P ×2 at 0.5183 0.1516 0.3037; neighbours 4 O at 1.47–1.63 Å
H ×2 at 0.1613 0.9449 0.0959; neighbours 1 Ni at 1.54 Å
H ×2 at 0.1038 0.8487 0.0878; neighbours 1 Ni at 1.56 Å, 1 Ag at 2.13 Å
H ×2 at 0.1343 0.1295 0.0408; neighbours 1 Ni at 1.54 Å, 1 Ag at 1.83 Å
O ×2 at 0.4405 0.2869 0.1773; neighbours 2 P at 1.59–1.61 Å
O ×2 at 0.2755 0.3565 0.5948; neighbours 1 P at 1.51 Å, 2 Ag at 2.11–2.72 Å
O ×2 at 0.0857 0.7932 0.3815; neighbours 1 P at 1.48 Å, 1 Ag at 2.10 Å
O ×2 at 0.1203 0.3991 0.3699; neighbours 2 P at 1.59 Å
O ×2 at 0.2816 0.1219 0.4454; neighbours 2 P at 1.58–1.63 Å
O ×2 at 0.6783 0.2373 0.3583; neighbours 1 P at 1.50 Å, 1 Ag at 2.13 Å
O ×2 at 0.1897 0.5015 0.0848; neighbours 1 P at 1.48 Å, 2 Ag at 2.40 Å
O ×2 at 0.4594 0.5871 0.2176; neighbours 1 P at 1.50 Å, 2 Ag at 2.15–2.48 Å
O ×2 at 0.4230 0.0063 0.7550; neighbours 1 P at 1.47 Å, 1 Ag at 2.57 Å
Volume 432.3 Å³ per formula unit, formation energy -4840 kJ/mol

---

MgFe2O2F2
Space group Pm (No. 6), 7 atoms in the conventional cell
Cell: a = 5.344 Å, b = 3.023 Å, c = 5.413 Å, β = 101.48 °
Mg ×1 at 0.9485 0.5000 0.4669; neighbours 3 F at 1.98–2.01 Å, 3 O at 2.03–2.14 Å
Fe ×1 at 0.1575 0.0000 0.9891; neighbours 3 O at 1.93 Å
Fe ×1 at 0.4418 0.5000 0.5312; neighbours 3 F at 1.96–2.39 Å, 3 O at 1.99–2.14 Å
O ×1 at 0.2067 0.0000 0.6463; neighbours 3 Fe at 1.93–2.14 Å, 2 Mg at 2.14 Å
O ×1 at 0.1805 0.5000 0.2127; neighbours 3 Fe at 1.93–1.99 Å, 1 Mg at 2.03 Å
F ×1 at 0.7772 0.5000 0.7588; neighbours 1 Fe at 1.96 Å, 1 Mg at 1.98 Å
F ×1 at 0.7043 0.0000 0.3534; neighbours 2 Mg at 2.01 Å, 2 Fe at 2.39 Å
Volume 85.7 Å³ per formula unit, formation energy -1507 kJ/mol

---

Tl2BiP2S7
Space group C2/c (No. 15), 96 atoms in the conventional cell
Cell: a = 22.965 Å, b = 6.648 Å, c = 18.503 Å, β = 121.14 °
Tl ×8 at 0.5093 0.0351 0.8840; neighbours 9 S at 3.17–3.53 Å
Tl ×8 at 0.3204 0.4978 0.4721; neighbours 6 S at 3.05–3.58 Å
Bi ×8 at 0.8379 0.0534 0.7534; neighbours 7 S at 2.72–3.03 Å
P ×8 at 0.5490 0.5244 0.8101; neighbours 3 S at 1.98–2.04 Å, 1 P at 2.20 Å
P ×8 at 0.3378 0.9934 0.3653; neighbours 4 S at 2.02–2.06 Å
S ×8 at 0.3944 0.7398 0.3995; neighbours 1 P at 2.02 Å, 1 Bi at 3.03 Å, 2 Tl at 3.11–3.17 Å
S ×8 at 0.2702 0.9875 0.4069; neighbours 1 P at 2.06 Å, 1 Bi at 2.72 Å, 2 Tl at 3.46–3.58 Å
S ×8 at 0.6009 0.2818 0.8063; neighbours 1 P at 2.03 Å, 1 Bi at 2.84 Å, 2 Tl at 3.50 Å
S ×8 at 0.4024 0.2294 0.4180; neighbours 1 P at 2.03 Å, 1 Bi at 2.98 Å, 3 Tl at 3.11–3.39 Å
S ×8 at 0.5270 0.5237 0.9006; neighbours 1 P at 1.98 Å, 3 Tl at 3.05–3.42 Å
S ×8 at 0.7834 0.4653 0.7364; neighbours 1 P at 2.06 Å, 2 Bi at 2.95 Å, 1 Tl at 3.33 Å
S ×8 at 0.5976 0.7795 0.8077; neighbours 1 P at 2.04 Å, 1 Bi at 2.73 Å, 2 Tl at 3.46–3.53 Å
Volume 302.2 Å³ per formula unit, formation energy -456 kJ/mol